Crystal structures (computed, from a machine-learned potential, ±0.05 eV/atom)

### Ce11Ni4Ge6
Space group C2/m (No. 12), 42 atoms in the conventional cell
Cell: a = 18.029 Å, b = 4.280 Å, c = 13.820 Å, β = 107.10 °
Ce ×4 at 0.5951 0.5000 0.2815; neighbours 1 Ni at 2.92 Å, 5 Ge at 3.08–3.26 Å, 11 Ce at 3.76–4.29 Å
Ce ×4 at 0.9499 0.5000 0.3735; neighbours 4 Ni at 2.97–3.04 Å, 4 Ge at 3.08–3.35 Å, 9 Ce at 3.43–4.28 Å
Ce ×4 at 0.7160 0.5000 0.5996; neighbours 1 Ni at 2.85 Å, 5 Ge at 3.06 Å, 11 Ce at 3.78–4.29 Å
Ce ×4 at 0.6433 0.5000 0.8476; neighbours 3 Ni at 2.87–2.98 Å, 4 Ge at 3.14 Å, 10 Ce at 3.42–4.28 Å
Ce ×4 at 0.6586 0.0000 0.0906; neighbours 3 Ni at 2.83–2.92 Å, 4 Ge at 3.15–3.53 Å, 10 Ce at 3.42–4.28 Å
Ce ×2 at 0.0000 0.0000 0.0000; neighbours 4 Ge at 3.04 Å, 10 Ce at 3.49–4.28 Å
Ni ×4 at 0.5593 0.5000 0.4744; neighbours 1 Ni at 2.44 Å, 2 Ge at 2.55 Å, 6 Ce at 2.85–3.04 Å
Ni ×4 at 0.7472 0.5000 0.0493; neighbours 1 Ge at 2.51 Å, 2 Ni at 2.56 Å, 6 Ce at 2.83–2.98 Å
Ge ×4 at 0.7627 0.5000 0.2359; neighbours 1 Ni at 2.51 Å, 8 Ce at 3.06–3.35 Å
Ge ×4 at 0.8715 0.5000 0.5507; neighbours 2 Ni at 2.55 Å, 7 Ce at 3.07–3.17 Å
Ge ×4 at 0.9831 0.5000 0.1485; neighbours 9 Ce at 3.04–3.53 Å
Volume 509.6 Å³ per formula unit, formation energy -0.749 eV/atom

### SrCO3
Space group R32 (No. 155), 15 atoms in the conventional cell
Cell: a = 5.120 Å, c = 9.422 Å
Sr ×3 at 0.6667 0.3333 0.8333; neighbours 6 O at 2.51 Å
C ×3 at 0.3333 0.6667 0.6667; neighbours 3 O at 1.28 Å
O ×9 at 0.7492 0.0000 0.0000; neighbours 1 C at 1.28 Å, 2 Sr at 2.51 Å
Volume 71.3 Å³ per formula unit, formation energy -2.499 eV/atom

### Li2CrCAsO7
Space group P2_1/m (No. 11), 24 atoms in the conventional cell
Cell: a = 4.998 Å, b = 6.460 Å, c = 8.390 Å, β = 93.60 °
Li ×4 at 0.2176 0.5070 0.7850; neighbours 5 O at 1.99–2.26 Å
Cr ×2 at 0.7924 0.7500 0.6675; neighbours 6 O at 1.94–2.02 Å
As ×2 at 0.7200 0.2500 0.5824; neighbours 4 O at 1.66–1.69 Å
C ×2 at 0.7210 0.7500 0.9485; neighbours 3 O at 1.25–1.31 Å
O ×2 at 0.3133 0.2500 0.9055; neighbours 1 C at 1.25 Å, 2 Li at 1.99 Å
O ×2 at 0.9565 0.7500 0.8901; neighbours 1 C at 1.30 Å, 1 Cr at 1.99 Å, 2 Li at 2.26 Å
O ×2 at 0.5243 0.7500 0.8378; neighbours 1 C at 1.31 Å, 1 Cr at 2.02 Å, 2 Li at 2.22 Å
O ×2 at 0.1601 0.7500 0.6006; neighbours 1 As at 1.68 Å, 1 Cr at 1.95 Å, 2 Li at 2.21 Å
O ×2 at 0.3836 0.2500 0.5503; neighbours 1 As at 1.69 Å, 1 Cr at 1.98 Å
O ×4 at 0.8281 0.0472 0.6905; neighbours 1 As at 1.66 Å, 1 Cr at 1.94 Å, 1 Li at 2.09 Å
Volume 135.2 Å³ per formula unit, formation energy -1.953 eV/atom

### Cu3Ge
Space group Pmmn (No. 59), 8 atoms in the conventional cell, origin choice 2
Cell: a = 4.172 Å, b = 5.251 Å, c = 4.532 Å
Cu ×2 at 0.2500 0.7500 0.1620; neighbours 8 Cu at 2.59–2.63 Å, 4 Ge at 2.59–2.63 Å
Cu ×4 at 0.7500 0.4987 0.3354; neighbours 4 Ge at 2.56–2.67 Å, 8 Cu at 2.56–2.64 Å
Ge ×2 at 0.7500 0.7500 0.8229; neighbours 12 Cu at 2.56–2.67 Å
Volume 49.6 Å³ per formula unit, formation energy -0.051 eV/atom


Crystal structure

### Mg2Cu3Ge
Space group P6_3/mmc (No. 194), 12 atoms in the conventional cell
Cell: a = 5.039 Å, c = 7.969 Å
Mg ×4 at 0.6667 0.3333 0.9383; neighbours 9 Cu at 2.86–2.93 Å, 3 Ge at 2.95 Å, 4 Mg at 3.00–3.07 Å
Cu ×6 at 0.1706 0.3411 0.7500; neighbours 4 Cu at 2.46–2.58 Å, 2 Ge at 2.49 Å, 6 Mg at 2.86–2.93 Å
Ge ×2 at 0.0000 0.0000 0.0000; neighbours 6 Cu at 2.49 Å, 6 Mg at 2.95 Å
Volume 87.6 Å³ per formula unit, formation energy −0.222 eV/atom
Same arrangement of atoms: Mn2Cu3Ga, Nb2IrAl3, Mo2Ni3P, Hf2Mo3Si